Relaxed crystal structures (computed, ±0.05 eV/atom)

### MnHPO5
Space group P-1 (No. 2), 16 atoms in the conventional cell
Cell: a = 5.254 Å, b = 5.676 Å, c = 6.979 Å, α = 73.98 °, β = 89.55 °, γ = 62.54 °
Mn ×1; neighbours 6 O at 2.09–2.43 Å
Mn ×1; neighbours 6 O at 2.12–2.15 Å
P ×2; neighbours 1 H at 1.38 Å, 3 O at 1.51–1.54 Å
H ×2; neighbours 1 P at 1.38 Å
O ×2; neighbours 1 O at 1.20 Å
O ×2; neighbours 1 P at 1.51 Å, 1 Mn at 2.09 Å
O ×2; neighbours 1 P at 1.54 Å, 2 Mn at 2.13–2.35 Å
O ×2; neighbours 1 O at 1.20 Å, 1 Mn at 2.12 Å
O ×2; neighbours 1 P at 1.54 Å, 2 Mn at 2.15–2.43 Å
Volume 87.9 Å³ per formula unit, formation energy -1.386 eV/atom

---

### Mn6H2P4O17
Space group Cc (No. 9), 116 atoms in the conventional cell
Cell: a = 9.289 Å, b = 17.395 Å, c = 8.107 Å, β = 92.65 °
Mn ×4; neighbours 5 O at 2.06–2.18 Å
Mn ×4; neighbours 6 O at 2.09–2.47 Å
Mn ×4; neighbours 6 O at 2.10–2.31 Å
Mn ×4; neighbours 5 O at 2.05–2.23 Å
Mn ×4; neighbours 6 O at 2.07–2.29 Å
Mn ×4; neighbours 6 O at 2.14–2.34 Å
P ×4; neighbours 4 O at 1.54 Å
P ×4; neighbours 4 O at 1.53–1.55 Å
P ×4; neighbours 4 O at 1.53 Å
P ×4; neighbours 4 O at 1.53–1.55 Å
H ×4; neighbours 1 O at 0.98 Å
H ×4; neighbours 1 O at 0.97 Å
O ×4; neighbours 1 P at 1.54 Å, 1 Mn at 2.18 Å
O ×4; neighbours 2 H at 0.97 Å, 1 Mn at 2.31 Å
O ×4; neighbours 1 P at 1.54 Å, 2 Mn at 2.14–2.18 Å
O ×4; neighbours 1 P at 1.54 Å, 2 Mn at 2.10–2.13 Å
O ×4; neighbours 1 P at 1.55 Å, 3 Mn at 2.22–2.47 Å
O ×4; neighbours 1 P at 1.53 Å, 2 Mn at 2.13–2.19 Å
O ×4; neighbours 1 P at 1.53 Å, 2 Mn at 2.06–2.24 Å
O ×4; neighbours 1 P at 1.55 Å, 2 Mn at 2.10–2.14 Å
O ×4; neighbours 1 P at 1.54 Å, 2 Mn at 2.09–2.11 Å
O ×4; neighbours 1 P at 1.53 Å, 2 Mn at 2.07–2.18 Å
O ×4; neighbours 1 P at 1.53 Å, 2 Mn at 2.14 Å
O ×4; neighbours 1 P at 1.53 Å, 2 Mn at 2.07–2.20 Å
O ×4; neighbours 1 P at 1.53 Å, 2 Mn at 2.05–2.15 Å
O ×4; neighbours 1 P at 1.55 Å, 3 Mn at 2.29–2.34 Å
O ×4; neighbours 1 P at 1.53 Å, 2 Mn at 2.13–2.20 Å
O ×4; neighbours 1 P at 1.55 Å, 2 Mn at 2.14–2.21 Å
O ×4; neighbours 1 P at 1.54 Å, 2 Mn at 2.13–2.23 Å
Volume 327.1 Å³ per formula unit, formation energy -2.360 eV/atom

---

### MnH4P2O4
Space group R-3 (No. 148), 198 atoms in the conventional cell
Cell: a = 20.068 Å, c = 8.068 Å
Mn ×18; neighbours 6 O at 2.10–2.25 Å
P ×18; neighbours 2 H at 1.40 Å, 2 O at 1.50–1.52 Å
P ×18; neighbours 2 H at 1.40 Å, 2 O at 1.50–1.52 Å
H ×18; neighbours 1 P at 1.40 Å
H ×18; neighbours 1 P at 1.40 Å
H ×18; neighbours 1 P at 1.40 Å
H ×18; neighbours 1 P at 1.40 Å
O ×18; neighbours 1 P at 1.50 Å, 1 Mn at 2.13 Å
O ×18; neighbours 1 P at 1.52 Å, 2 Mn at 2.21–2.25 Å
O ×18; neighbours 1 P at 1.50 Å, 1 Mn at 2.10 Å
O ×18; neighbours 1 P at 1.52 Å, 2 Mn at 2.15–2.19 Å
Volume 156.3 Å³ per formula unit, formation energy -1.372 eV/atom

---

### MnH2P2O8
Space group P2_1/c (No. 14), 52 atoms in the conventional cell
Cell: a = 7.463 Å, b = 15.049 Å, c = 5.018 Å, β = 100.23 °
Mn ×4; neighbours 6 O at 1.88–2.28 Å
P ×4; neighbours 4 O at 1.50–1.57 Å
P ×4; neighbours 4 O at 1.51–1.58 Å
H ×4; neighbours 1 O at 0.98 Å
H ×4; neighbours 1 O at 0.98 Å
O ×4; neighbours 1 P at 1.54 Å, 1 Mn at 2.05 Å
O ×4; neighbours 1 P at 1.50 Å, 1 Mn at 1.88 Å
O ×4; neighbours 1 P at 1.52 Å, 1 Mn at 1.88 Å
O ×4; neighbours 1 H at 0.98 Å, 1 P at 1.57 Å
O ×4; neighbours 1 P at 1.52 Å, 2 Mn at 1.96–2.28 Å
O ×4; neighbours 1 P at 1.51 Å, 1 Mn at 1.90 Å
O ×4; neighbours 1 P at 1.55 Å
O ×4; neighbours 1 H at 0.98 Å, 1 P at 1.58 Å
Volume 138.6 Å³ per formula unit, formation energy -1.882 eV/atom

---

### MnHPO3
Space group P2_1/c (No. 14), 48 atoms in the conventional cell
Cell: a = 8.021 Å, b = 8.169 Å, c = 10.361 Å, β = 124.82 °
Mn ×4; neighbours 6 O at 2.09–2.65 Å
Mn ×4; neighbours 6 O at 2.06–2.34 Å
P ×4; neighbours 1 H at 1.39 Å, 3 O at 1.52 Å
P ×4; neighbours 1 H at 1.39 Å, 3 O at 1.50–1.54 Å
H ×4; neighbours 1 P at 1.39 Å
H ×4; neighbours 1 P at 1.39 Å
O ×4; neighbours 1 P at 1.53 Å, 2 Mn at 2.16–2.19 Å
O ×4; neighbours 1 P at 1.54 Å, 3 Mn at 2.19–2.65 Å
O ×4; neighbours 1 P at 1.53 Å, 2 Mn at 2.12–2.24 Å
O ×4; neighbours 1 P at 1.54 Å, 2 Mn at 2.09–2.16 Å
O ×4; neighbours 1 P at 1.50 Å, 1 Mn at 2.06 Å
O ×4; neighbours 1 P at 1.52 Å, 2 Mn at 2.15–2.17 Å
Volume 69.7 Å³ per formula unit, formation energy -2.014 eV/atom

---

### MnH7PO7
Space group Pbca (No. 61), 128 atoms in the conventional cell
Cell: a = 9.329 Å, b = 14.455 Å, c = 10.198 Å
Mn ×8; neighbours 5 O at 1.65–2.06 Å
P ×8; neighbours 4 O at 1.50–1.59 Å
H ×8; neighbours 1 O at 0.97 Å
H ×8
H ×8; neighbours 1 O at 1.00 Å
H ×8; neighbours 1 O at 0.98 Å
H ×8; neighbours 1 O at 0.99 Å
H ×8
H ×8; neighbours 1 O at 0.98 Å
O ×8; neighbours 1 P at 1.51 Å, 1 Mn at 1.90 Å
O ×8; neighbours 1 H at 0.98 Å, 1 P at 1.55 Å
O ×8; neighbours 1 H at 0.97 Å, 1 Mn at 1.85 Å
O ×8; neighbours 1 H at 0.98 Å, 1 P at 1.59 Å
O ×8; neighbours 1 P at 1.50 Å, 1 Mn at 1.95 Å
O ×8; neighbours 2 H at 0.99 Å, 1 Mn at 2.06 Å
O ×8; neighbours 1 Mn at 1.65 Å
Volume 171.9 Å³ per formula unit, formation energy -1.292 eV/atom